Li3FeSiO5 polymorphs (calculated, ±1.5 kcal/mol)

a) P-1, 79.9 Å³ per formula unit, relative energy 19.2 kcal/mol
   Li: 6 O at 1.95–2.29 Å
   Fe: 6 O at 1.95–2.09 Å
   Si: 6 O at 1.74–1.87 Å
   O: 1 to 2 Si at 1.74–1.87 Å, 3 to 4 Li at 1.95–2.29 Å, 1 to 2 Fe at 1.95–2.09 Å
b) Pna2_1, 101.7 Å³ per formula unit, relative energy 0.0 kcal/mol
   Li: 4 O at 1.88–2.04 Å
   Fe: 4 O at 1.84–1.91 Å
   Si: 4 O at 1.60–1.68 Å
   O: 0 to 1 Si at 1.60–1.68 Å, 2 to 3 Li at 1.88–2.04 Å, 0 to 2 Fe at 1.84–1.91 Å
c) P-1, 81.3 Å³ per formula unit, relative energy 16.6 kcal/mol
   Li: 6 O at 1.96–2.40 Å
   Fe: 6 O at 1.94–2.09 Å
   Si: 6 O at 1.79–1.84 Å
   O: 1 to 2 Si at 1.79–1.84 Å, 0 to 2 Fe at 1.94–2.09 Å, 3 to 4 Li at 1.96–2.40 Å

FeSi2O6 polymorphs (±6 kJ/mol)

a) C2/c, 108.1 Å³ per formula unit, relative energy 0.0 kJ/mol
   Fe: 6 O at 1.81–2.06 Å
   Si: 4 O at 1.60–1.64 Å
   O: 0 to 2 Si at 1.60–1.64 Å, 0 to 2 Fe at 1.81–2.06 Å
b) Pbca, 122.3 Å³ per formula unit, relative energy 139.1 kJ/mol
   Fe: 4 O at 1.76–1.78 Å
   Si: 4 O at 1.60–1.63 Å
   O: 1 to 2 Si at 1.60–1.63 Å, 0 to 1 Fe at 1.76–1.78 Å
c) C2/c, 98.1 Å³ per formula unit, relative energy 67.9 kJ/mol
   Fe: 6 O at 1.78–2.10 Å
   Si: 4 O at 1.60–1.65 Å
   O: 1 to 2 Si at 1.60–1.65 Å, 0 to 2 Fe at 1.78–2.10 Å

Fe5Si3 polymorphs (±5 kJ/mol)

A) Ia-3d, 90.6 Å³ per formula unit, relative energy 144.0 kJ/mol
   Fe: 6 Si at 2.25–2.75 Å, 8 Fe at 2.51–2.75 Å
   Fe: 6 Si at 2.51 Å, 6 Fe at 2.51 Å
   Si: 10 Fe at 2.25–2.75 Å
B) P6_3/mcm, 91.2 Å³ per formula unit, relative energy 0.0 kJ/mol
   Fe: 5 Si at 2.32–2.57 Å, 10 Fe at 2.76–2.87 Å
   Fe: 8 Fe at 2.34–2.87 Å, 6 Si at 2.37 Å
   Si: 9 Fe at 2.32–2.57 Å

Isostructural JFeSi, J = La, Ce, Pr, Nd, Sm, Tb, Dy, Ho and Yb, P4/nmm (No. 129) (±0.05 eV per atom)

compound: LaFeSi, CeFeSi, PrFeSi, NdFeSi, SmFeSi, TbFeSi, DyFeSi, HoFeSi, YbFeSi
a (Å): 4.119, 4.073, 4.084, 4.077, 4.059, 4.030, 4.023, 4.018, 4.010
c (Å): 7.078, 6.796, 6.791, 6.738, 6.640, 6.520, 6.472, 6.423, 6.404
volume per formula unit (Å³): 60.1, 56.4, 56.6, 56.0, 54.7, 52.9, 52.4, 51.8, 51.5
J–Fe distance (Å): 3.03, 2.95, 2.97, 2.96, 2.93, 2.89, 2.88, 2.86, 2.88
formation energy (eV per formula unit): -1.60, -1.80, -1.71, -1.72, -1.75, -1.82, -1.84, -1.85, -1.25

Relaxed crystal structures (±1.2 kcal/mol per atom)

### Ag2Zn3CdGa2S8
Space group P1 (No. 1), 16 atoms in the conventional cell
Cell: a = 6.397 Å, b = 6.663 Å, c = 7.899 Å, α = 89.85 °, β = 89.97 °, γ = 89.93 °
Zn ×1 at 0.9972 0.1672 0.2497; neighbours 4 S at 2.31–2.35 Å
Zn ×1 at 0.4980 0.8245 0.7475; neighbours 4 S at 2.34–2.37 Å
Zn ×1 at 0.4992 0.8322 0.2509; neighbours 4 S at 2.35–2.37 Å
Cd ×1 at 0.9965 0.1675 0.7525; neighbours 4 S at 2.49–2.52 Å
Ga ×1 at 0.4970 0.3215 0.4954; neighbours 4 S at 2.27–2.29 Å
Ga ×1 at 0.0013 0.6781 0.0055; neighbours 4 S at 2.26–2.29 Å
Ag ×1 at 0.9878 0.6661 0.4936; neighbours 4 S at 2.51–2.55 Å
Ag ×1 at 0.4997 0.3455 0.0051; neighbours 4 S at 2.54–2.55 Å
S ×1 at 0.1425 0.3140 0.4868; neighbours 1 Ga at 2.27 Å, 1 Zn at 2.31 Å, 1 Cd at 2.49 Å, 1 Ag at 2.55 Å
S ×1 at 0.6444 0.7007 0.0008; neighbours 1 Ga at 2.29 Å, 2 Zn at 2.35 Å, 1 Ag at 2.54 Å
S ×1 at 0.5959 0.6521 0.4980; neighbours 1 Ga at 2.29 Å, 2 Zn at 2.37 Å, 1 Ag at 2.51 Å
S ×1 at 0.1036 0.3526 0.0144; neighbours 1 Ga at 2.27 Å, 1 Zn at 2.33 Å, 1 Cd at 2.51 Å, 1 Ag at 2.54 Å
S ×1 at 0.6035 0.1619 0.7346; neighbours 1 Ga at 2.27 Å, 1 Zn at 2.35 Å, 1 Cd at 2.52 Å, 1 Ag at 2.55 Å
S ×1 at 0.6312 0.1606 0.2662; neighbours 1 Ga at 2.27 Å, 2 Zn at 2.35 Å, 1 Ag at 2.54 Å
S ×1 at 0.1327 0.8139 0.7651; neighbours 1 Ga at 2.26 Å, 1 Zn at 2.34 Å, 1 Cd at 2.51 Å, 1 Ag at 2.54 Å
S ×1 at 0.1320 0.8417 0.2339; neighbours 1 Ga at 2.27 Å, 2 Zn at 2.34–2.35 Å, 1 Ag at 2.53 Å
Volume 336.7 Å³ per formula unit, formation energy −302 kcal/mol

### PmNdGa2
Space group Fm-3m (No. 225), 16 atoms in the conventional cell
Cell: a = 7.234 Å
Pm ×4 at 0.5000 0.0000 0.5000; neighbours 8 Ga at 3.13 Å, 6 Nd at 3.62 Å
Nd ×4 at 0.5000 0.0000 0.0000; neighbours 8 Ga at 3.13 Å, 6 Pm at 3.62 Å
Ga ×8 at 0.7500 0.2500 0.7500; neighbours 4 Nd at 3.13 Å, 4 Pm at 3.13 Å
Volume 94.6 Å³ per formula unit, formation energy −61 kcal/mol

Relaxed crystal structures (±0.05 eV per atom)

### ZnGa2S4
Space group I-42m (No. 121), 14 atoms in the conventional cell
Cell: a = 5.161 Å, c = 10.727 Å
Zn ×2 at 0.0000 0.0000 0.0000
Ga ×4 at 0.5000 0.0000 0.7500
S ×8 at 0.2652 0.7348 0.8781
Volume 142.8 Å³ per formula unit, formation energy -6.62 eV per formula unit
Same arrangement of atoms: Ag2CdI4, HgGa2Te4, Cu2GeSe4, MnAl2Te4

### ZnGa2S4
Space group R3m (No. 160), 42 atoms in the conventional cell
Cell: a = 3.676 Å, c = 71.077 Å
Zn ×3 at 0.6667 0.3333 0.0079
Zn ×3 at 0.3333 0.6667 0.1745
Ga ×3 at 0.3333 0.6667 0.0599
Ga ×3 at 0.0000 0.0000 0.1116
Ga ×3 at 0.0000 0.0000 0.2267
Ga ×3 at 0.6667 0.3333 0.2783
S ×3 at 0.6667 0.3333 0.3313
S ×3 at 0.6667 0.3333 0.0438
S ×3 at 0.0000 0.0000 0.0799
S ×3 at 0.3333 0.6667 0.1245
S ×3 at 0.0000 0.0000 0.1645
S ×3 at 0.3333 0.6667 0.2106
S ×3 at 0.6667 0.3333 0.2466
S ×3 at 0.3333 0.6667 0.2912
Volume 138.6 Å³ per formula unit, formation energy -5.56 eV per formula unit
Same arrangement of atoms: ZnAl2S4

### ZnGa2S4
Space group R3m (No. 160), 21 atoms in the conventional cell
Cell: a = 3.675 Å, c = 35.614 Å
Zn ×3 at 0.0000 0.0000 0.7720
Ga ×3 at 0.3333 0.6667 0.6677
Ga ×3 at 0.3333 0.6667 0.8979
S ×3 at 0.3333 0.6667 0.7918
S ×3 at 0.0000 0.0000 0.8720
S ×3 at 0.0000 0.0000 0.6998
S ×3 at 0.3333 0.6667 0.9611
Volume 138.8 Å³ per formula unit, formation energy -5.56 eV per formula unit
Same arrangement of atoms: MnAl2S4, ZnAl2S4, MnGa2S4, MnIn2Se4

### ZnGa2S4
Space group P6_3mc (No. 186), 14 atoms in the conventional cell
Cell: a = 3.677 Å, c = 23.699 Å
Zn ×2 at 0.0000 0.0000 0.5909
Ga ×2 at 0.3333 0.6667 0.7475
Ga ×2 at 0.6667 0.3333 0.9023
S ×2 at 0.0000 0.0000 0.9410
S ×2 at 0.6667 0.3333 0.8074
S ×2 at 0.0000 0.0000 0.6992
S ×2 at 0.3333 0.6667 0.5612
Volume 138.7 Å³ per formula unit, formation energy -5.56 eV per formula unit
Same arrangement of atoms: ZnAl2S4

### Ga3Sb
Space group I4/mmm (No. 139), 8 atoms in the conventional cell
Cell: a = 4.457 Å, c = 8.448 Å
Ga ×4 at 0.0000 0.5000 0.2500
Ga ×2 at 0.0000 0.0000 0.5000
Sb ×2 at 0.5000 0.5000 0.5000
Volume 83.9 Å³ per formula unit, formation energy 0.38 eV per formula unit
Same arrangement of atoms: KLi3

### GaSb
Space group P1 (No. 1), 100 atoms in the conventional cell
Cell: a = 13.122 Å, b = 14.176 Å, c = 14.283 Å, α = 91.59 °, β = 90.52 °, γ = 97.03 °
Ga: neighbours 0 to 5 Ga at 2.42–3.05 Å, 1 to 4 Sb at 2.61–3.24 Å
Sb: neighbours 0 to 6 Ga at 2.61–3.24 Å, 0 to 4 Sb at 2.80–3.33 Å
Volume 52.7 Å³ per formula unit, formation energy 0.14 eV per formula unit

### GaSb3
Space group Fm-3m (No. 225), 16 atoms in the conventional cell
Cell: a = 7.323 Å
Ga ×4 at 0.0000 0.0000 0.0000
Sb ×8 at 0.2500 0.7500 0.7500
Sb ×4 at 0.5000 0.0000 0.0000
Volume 98.2 Å³ per formula unit, formation energy 0.87 eV per formula unit
Same arrangement of atoms: Tl3Si, SnTe3

### GaSb
Space group I-4m2 (No. 119), 4 atoms in the conventional cell
Cell: a = 5.434 Å, c = 3.106 Å
Ga ×2 at 0.5000 0.5000 0.0000
Sb ×2 at 0.0000 0.5000 0.7500
Volume 45.9 Å³ per formula unit, formation energy 0.01 eV per formula unit

Relaxed crystal structures (±1.2 kcal/mol per atom)

### Y2GaN3
Space group C2/c (No. 15), 48 atoms in the conventional cell
Cell: a = 5.484 Å, b = 10.386 Å, c = 11.341 Å, β = 94.10 °
Y ×8 at 0.7365 0.2895 0.3509
Y ×8 at 0.7738 0.1076 0.0736
Ga ×8 at 0.7755 0.4964 0.1613
N ×4 at 0.5000 0.1114 0.2500
N ×8 at 0.8384 0.3163 0.1266
N ×8 at 0.7086 0.3985 0.5228
N ×4 at 0.5000 0.4778 0.2500
Volume 80.5 Å³ per formula unit, formation energy -182 kcal/mol

### Zn3Ga2N4
Space group Pnna (No. 52), 36 atoms in the conventional cell
Cell: a = 5.292 Å, b = 10.586 Å, c = 7.933 Å
Zn ×8 at 0.2161 0.6493 0.3750
Zn ×4 at 0.2500 0.0000 0.4516
Ga ×4 at 0.2500 0.0000 0.8002
Ga ×4 at 0.2665 0.7500 0.7500
N ×8 at 0.4900 0.8946 0.6667
N ×8 at 0.0792 0.8577 0.8958
Volume 111.1 Å³ per formula unit, formation energy -21 kcal/mol

### NaGa
Space group C2/m (No. 12), 8 atoms in the conventional cell
Cell: a = 9.729 Å, b = 4.337 Å, c = 5.240 Å, β = 121.67 °
Na ×4 at 0.8997 0.0000 0.1507
Ga ×4 at 0.8215 0.5000 0.5668
Volume 47.0 Å³ per formula unit, formation energy -2 kcal/mol

### Na3Ga
Space group Pm-3m (No. 221), 4 atoms in the conventional cell
Cell: a = 4.802 Å
Na ×3 at 0.5000 0.0000 0.5000
Ga ×1 at 0.0000 0.0000 0.0000
Volume 110.7 Å³ per formula unit, formation energy 6 kcal/mol
Same arrangement of atoms: KCa3, Mo3Pd, MnBi3, Ca3Mg

### NaGa4
Space group I4/mmm (No. 139), 10 atoms in the conventional cell
Cell: a = 4.187 Å, c = 11.240 Å
Na ×2 at 0.0000 0.0000 0.0000
Ga ×4 at 0.5000 0.0000 0.7500
Ga ×4 at 0.5000 0.5000 0.8901
Volume 98.5 Å³ per formula unit, formation energy -18 kcal/mol

### Na3Ga
Space group P6_3/mmc (No. 194), 8 atoms in the conventional cell
Cell: a = 6.785 Å, c = 5.535 Å
Na ×6 at 0.3514 0.1757 0.7500
Ga ×2 at 0.6667 0.3333 0.2500
Volume 110.3 Å³ per formula unit, formation energy 5 kcal/mol
Same arrangement of atoms: ErBi3, Na3Hg, Eu3Ho, MgIn3

### NaGa
Space group R-3m (No. 166), 12 atoms in the conventional cell
Cell: a = 4.468 Å, c = 16.144 Å
Na ×6 at 0.0000 0.0000 0.6072
Ga ×6 at 0.0000 0.0000 0.8324
Volume 46.5 Å³ per formula unit, formation energy -5 kcal/mol

### NaGaNbP3O12
Space group R3c (No. 161), 108 atoms in the conventional cell
Cell: a = 8.535 Å, c = 21.781 Å
Na ×6 at 0.3333 0.6667 0.1617
Nb ×6 at 0.3333 0.6667 0.3097
Ga ×6 at 0.3333 0.6667 0.0211
P ×18 at 0.2932 0.0095 0.2517
O ×18 at 0.2015 0.0237 0.3081
O ×18 at 0.4724 0.3171 0.0265
O ×18 at 0.3581 0.5041 0.0791
O ×18 at 0.3069 0.8342 0.2537
Volume 229.0 Å³ per formula unit, formation energy -1076 kcal/mol
Same arrangement of atoms: NaYTaP3O12, CaTiSnP3O12, CaTiMoP3O12, CaCrTiP3O12

A2X3Ga9 (Cmcm), formation energy in kcal/mol

A \ X  Co    Rh    Ir
Sm           -264  -252
Tb     -181  -262  -249
Dy     -181        -249
Tm     -177  -256